Relaxed crystal structures (computed, ±6 kJ/mol per atom)

SrCoDyO4
Space group Cmcm (No. 63), 28 atoms in the conventional cell
Cell: a = 5.247 Å, b = 11.864 Å, c = 5.291 Å
Sr ×4 at 0.5000 0.8964 0.2500; neighbours 9 O at 2.35–2.65 Å
Dy ×4 at 0.0000 0.8822 0.7500; neighbours 9 O at 2.26–2.70 Å
Co ×4 at 0.0000 0.7521 0.2500; neighbours 6 O at 1.86–2.08 Å
O ×8 at 0.2500 0.7500 0.0000; neighbours 2 Co at 1.86 Å, 2 Dy at 2.43 Å, 2 Sr at 2.55 Å
O ×4 at 0.5000 0.5727 0.7500; neighbours 1 Co at 2.08 Å, 3 Dy at 2.26–2.70 Å, 2 Sr at 2.65 Å
O ×4 at 0.0000 0.5941 0.2500; neighbours 1 Co at 1.87 Å, 3 Sr at 2.35–2.65 Å, 2 Dy at 2.64 Å
Volume 82.3 Å³ per formula unit, formation energy -1831 kJ/mol

P2O5
Space group Pnma (No. 62), 28 atoms in the conventional cell
Cell: a = 9.140 Å, b = 4.882 Å, c = 7.124 Å
P ×4 at 0.7405 0.7500 0.2064; neighbours 4 O at 1.44–1.57 Å
P ×4 at 0.9035 0.7500 0.8445; neighbours 4 O at 1.45–1.57 Å
O ×4 at 0.7753 0.7500 0.9901; neighbours 2 P at 1.56 Å
O ×4 at 0.8596 0.7500 0.3385; neighbours 1 P at 1.44 Å
O ×4 at 0.0530 0.7500 0.9125; neighbours 1 P at 1.45 Å
O ×8 at 0.6335 0.4985 0.2139; neighbours 2 P at 1.57 Å
Volume 79.5 Å³ per formula unit, formation energy -1522 kJ/mol

UIrAl
Space group P-62m (No. 189), 9 atoms in the conventional cell
Cell: a = 6.893 Å, c = 4.074 Å
U ×3 at 0.4225 0.4225 0.5000; neighbours 6 Ir at 2.90–3.98 Å, 6 Al at 3.11–3.25 Å, 6 U at 3.57–4.07 Å
Al ×3 at 0.7641 0.7641 0.0000; neighbours 4 Ir at 2.61–2.70 Å, 2 Al at 2.82 Å, 6 U at 3.11–3.25 Å
Ir ×2 at 0.6667 0.3333 0.0000; neighbours 3 Al at 2.70 Å, 6 U at 2.90 Å
Ir ×1 at 0.0000 0.0000 0.5000; neighbours 6 Al at 2.61 Å, 6 U at 2.91–3.98 Å
Volume 55.9 Å³ per formula unit, formation energy -214 kJ/mol